# Crystal structures (calculated, ±0.05 eV/atom)

CsLu7Se11
Space group Cmce (No. 64), 152 atoms in the conventional cell
Cell: a = 15.800 Å, b = 13.818 Å, c = 19.445 Å
Cs ×8 at 0.5000 0.9136 0.9055
Lu ×8 at 0.5000 0.5953 0.8245
Lu ×16 at 0.6267 0.8257 0.6716
Lu ×8 at 0.6250 0.5000 0.0000
Lu ×16 at 0.7545 0.5819 0.8406
Lu ×8 at 0.2500 0.2500 0.0000
Se ×16 at 0.6242 0.6638 0.9181
Se ×16 at 0.6288 0.5013 0.7533
Se ×16 at 0.2530 0.4140 0.9171
Se ×16 at 0.3742 0.1704 0.9176
Se ×8 at 0.5000 0.7632 0.7544
Se ×8 at 0.5000 0.9245 0.5894
Se ×8 at 0.7500 0.7397 0.7500
Volume 530.7 Å³ per formula unit, formation energy -2.107 eV/atom

---

TbPmRh2
Space group Fm-3m (No. 225), 16 atoms in the conventional cell
Cell: a = 6.863 Å
Tb ×4 at 0.0000 0.5000 0.0000
Pm ×4 at 0.0000 0.0000 0.0000
Rh ×8 at 0.2500 0.7500 0.2500
Volume 80.8 Å³ per formula unit, formation energy -0.762 eV/atom

---

Li4Cr7P6O24
Space group P-1 (No. 2), 41 atoms in the conventional cell
Cell: a = 6.405 Å, b = 8.802 Å, c = 8.824 Å, α = 98.38 °, β = 98.86 °, γ = 100.16 °
Li ×2 at 0.9569 0.7210 0.7263
Li ×2 at 0.9968 0.8965 0.0996
Cr ×2 at 0.3239 0.4861 0.8598
Cr ×2 at 0.3163 0.8608 0.4844
Cr ×1 at 0.5000 0.5000 0.5000
Cr ×2 at 0.5014 0.1393 0.8620
P ×2 at 0.8050 0.3979 0.8053
P ×2 at 0.7950 0.7994 0.3990
P ×2 at 0.3791 0.1906 0.1929
O ×2 at 0.9831 0.4818 0.1654
O ×2 at 0.9931 0.1686 0.4848
O ×2 at 0.6367 0.8938 0.4649
O ×2 at 0.6423 0.4657 0.8955
O ×2 at 0.3664 0.3221 0.3221
O ×2 at 0.5041 0.0733 0.2594
O ×2 at 0.5052 0.2580 0.0744
O ×2 at 0.7026 0.6203 0.3674
O ×2 at 0.7208 0.3608 0.6284
O ×2 at 0.8172 0.2403 0.8604
O ×2 at 0.8090 0.8466 0.2383
O ×2 at 0.1465 0.1127 0.1162
Volume 476.1 Å³ per formula unit, formation energy -2.359 eV/atom

# Crystal structure (±3 kJ/mol per atom)

Mg6NiSnO8
Space group P4/mmm (No. 123), 16 atoms in the conventional cell
Cell: a = 4.320 Å, c = 8.630 Å
Mg ×1 at 0.5000 0.5000 0.5000; neighbours 6 O at 2.08–2.16 Å
Mg ×1 at 0.0000 0.0000 0.5000; neighbours 6 O at 2.03–2.16 Å
Mg ×4 at 0.5000 0.0000 0.2586; neighbours 6 O at 2.08–2.23 Å
Ni ×1 at 0.5000 0.5000 0.0000; neighbours 6 O at 2.16–2.23 Å
Sn ×1 at 0.0000 0.0000 0.0000; neighbours 6 O at 2.16–2.29 Å
O ×2 at 0.5000 0.5000 0.2588; neighbours 5 Mg at 2.08–2.16 Å, 1 Ni at 2.23 Å
O ×2 at 0.0000 0.0000 0.2651; neighbours 5 Mg at 2.03–2.16 Å, 1 Sn at 2.29 Å
O ×2 at 0.5000 0.0000 0.0000; neighbours 2 Ni at 2.16 Å, 2 Sn at 2.16 Å, 2 Mg at 2.23 Å
O ×2 at 0.5000 0.0000 0.5000; neighbours 6 Mg at 2.08–2.16 Å
Volume 161.0 Å³ per formula unit, formation energy −3803 kJ/mol